Relaxed crystal structure (computed, machine-learned potential, ±4 kJ/mol per atom)

### Ba8Hg3U3S18
Space group P-6 (No. 174), 96 atoms in the conventional cell
Cell: a = 26.866 Å, c = 4.171 Å
Ba ×3 at 0.3696 0.3694 0.0000; neighbours 8 S at 3.12–3.49 Å
Ba ×3 at 0.5427 0.5163 0.0000; neighbours 8 S at 3.14–3.47 Å
Ba ×3 at 0.2591 0.5548 0.0000; neighbours 8 S at 3.12–3.51 Å
Ba ×3 at 0.3134 0.1752 0.0000; neighbours 8 S at 3.10–3.93 Å
Ba ×3 at 0.1130 0.0800 0.0000; neighbours 8 S at 3.15–3.35 Å
Ba ×3 at 1.0000 0.2988 0.0000; neighbours 7 S at 3.13–3.18 Å
Ba ×3 at 0.6489 0.4219 0.0000; neighbours 8 S at 3.12–3.54 Å
Ba ×3 at 0.1939 0.3590 0.0000; neighbours 8 S at 3.12–3.44 Å
U ×3 at 0.3989 0.5333 0.5000; neighbours 6 S at 2.58–2.72 Å
U ×3 at 0.4780 0.3036 0.5000; neighbours 6 S at 2.58–2.73 Å
U ×3 at 0.0566 0.1925 0.5000; neighbours 6 S at 2.55–2.72 Å
Hg ×3 at 0.1109 0.4364 0.5000; neighbours 4 S at 2.33–3.18 Å
Hg ×3 at 0.2292 0.2395 0.5000; neighbours 4 S at 2.34–3.19 Å
Hg ×3 at 0.7026 0.5755 0.5000; neighbours 4 S at 2.33–3.21 Å
S ×3 at 0.3630 0.6062 0.5000; neighbours 1 U at 2.58 Å, 4 Ba at 3.19–3.22 Å
S ×3 at 0.4421 0.4652 0.5000; neighbours 1 U at 2.61 Å, 4 Ba at 3.12 Å
S ×3 at 0.4691 0.5917 0.0000; neighbours 2 U at 2.72 Å, 2 Hg at 3.18 Å, 2 Ba at 3.39–3.47 Å
S ×3 at 0.3308 0.4757 0.0000; neighbours 2 U at 2.69 Å, 3 Ba at 3.44–3.51 Å
S ×3 at 0.3709 0.2791 0.5000; neighbours 1 U at 2.61 Å, 4 Ba at 3.20–3.21 Å
S ×3 at 0.5813 0.3201 0.5000; neighbours 1 U at 2.58 Å, 4 Ba at 3.19–3.23 Å
S ×3 at 0.4542 0.2293 0.0000; neighbours 2 U at 2.73 Å, 2 Hg at 3.21 Å, 2 Ba at 3.30–3.36 Å
S ×3 at 0.5001 0.3757 0.0000; neighbours 2 U at 2.70 Å, 3 Ba at 3.35–3.54 Å
S ×3 at 0.0890 0.3012 0.5000; neighbours 1 U at 2.60 Å, 4 Ba at 3.15–3.21 Å
S ×3 at 0.0256 0.0859 0.5000; neighbours 1 U at 2.55 Å, 4 Ba at 3.20–3.22 Å
S ×3 at 0.9855 0.1740 0.0000; neighbours 2 U at 2.70 Å, 3 Ba at 3.17–3.93 Å
S ×3 at 0.1290 0.2119 0.0000; neighbours 2 U at 2.72 Å, 2 Hg at 3.19 Å, 2 Ba at 3.35–3.43 Å
S ×3 at 0.2056 0.4554 0.5000; neighbours 1 Hg at 2.33 Å, 4 Ba at 3.12–3.21 Å
S ×3 at 0.0107 0.3932 0.5000; neighbours 1 Hg at 2.34 Å, 4 Ba at 3.17–3.18 Å
S ×3 at 0.2686 0.3392 0.5000; neighbours 1 Hg at 2.34 Å, 4 Ba at 3.12–3.19 Å
S ×3 at 0.2129 0.1455 0.5000; neighbours 1 Hg at 2.34 Å, 4 Ba at 3.15–3.18 Å
S ×3 at 0.7708 0.6735 0.5000; neighbours 1 Hg at 2.34 Å, 4 Ba at 3.10–3.13 Å
S ×3 at 0.6171 0.4878 0.5000; neighbours 1 Hg at 2.33 Å, 4 Ba at 3.12–3.23 Å
Volume 869.2 Å³ per formula unit, formation energy -5839 kJ/mol